Mixtures of solids and their lowest-energy products at 0 K (calculated)

ScF3 + EuF2: no products of lower energy found

WO3 + V2O5: no products of lower energy found

9 Pr2S3 + 5 Al2S3 -> 2 Pr9Al5S21
Formation energies (kcal/mol): Pr2S3 -279.8; Al2S3 -152.5; Pr9Al5S21 -1661.4.
ΔE = 2×(-1661.4) − 9×(-279.8) − 5×(-152.5) ≈ -42 ± 20 kcal/mol

2 TlCl + Be -> 2 Tl + BeCl2
Formation energies (kcal/mol): TlCl -48.4; Be 0.0; Tl 0.0; BeCl2 -119.7.
ΔE = 2×(0.0) + 1×(-119.7) − 2×(-48.4) − 1×(0.0) ≈ -23 ± 2 kcal/mol

HBr + Os: no products of lower energy found

Hg2Cl2 + WCl4: no products of lower energy found

LuI3 + Cd: no products of lower energy found
3 PBr5 + 5 Al -> 3 P + 5 AlBr3   −1913 ± 40 kJ/mol
PuF4 + Hg2F2: no products of lower energy found
TiBr4 + YBr3: no products of lower energy found
MnF4 + ZnF2 -> ZnMnF6   −50 ± 6 kJ/mol
ZnCl2 + CrCl3: no products of lower energy found